Polymorphs of Sr3Nb2N4 (computed, ±1.4 kcal/mol)

a) P2_1/c, 164.6 Å³ per formula unit, energy above the lowest 2.2 kcal/mol; a = 6.177 Å, b = 10.738 Å, c = 11.622 Å, β = 121.3 °
   Sr: 5 to 6 N at 2.56–3.36 Å
   Nb: 4 N at 1.92–2.30 Å, 2 Nb at 2.77–2.89 Å
   N: 2 Nb at 1.92–2.30 Å, 4 Sr at 2.56–3.36 Å

b) C2/c, 198.5 Å³ per formula unit, energy above the lowest 0.0 kcal/mol; a = 16.871 Å, b = 8.215 Å, c = 6.108 Å, β = 110.3 °
   Sr: 2 to 4 N at 2.53–2.70 Å
   Nb: 4 N at 1.95–2.07 Å, 1 Nb at 2.77 Å
   N: 2 Nb at 1.95–2.07 Å, 2 to 3 Sr at 2.53–2.70 Å


Polymorphs of Sr3NdAl3TaO12 (±7 meV/atom)

A) P1, 224.1 Å³ per formula unit, energy above the lowest 0 meV/atom; a = 5.389 Å, b = 9.379 Å, c = 9.426 Å, α = 109.8 °, β = 90.0 °, γ = 90.0 °
   Sr: 12 O at 2.57–3.25 Å
   Nd: 12 O at 2.41–3.27 Å
   Ta: 6 O at 1.91–2.03 Å
   Al: 6 O at 1.86–1.99 Å
   O: 0 to 2 Al at 1.86–1.99 Å, 0 to 2 Ta at 1.91–2.03 Å, 2 to 4 Sr at 2.57–3.25 Å, 0 to 2 Nd at 2.41–3.27 Å
B) P1, 224.9 Å³ per formula unit, energy above the lowest 9 meV/atom; a = 5.384 Å, b = 9.411 Å, c = 9.429 Å, α = 109.7 °, β = 90.3 °, γ = 90.4 °
   Sr: 12 O at 2.54–3.09 Å
   Nd: 12 O at 2.37–3.06 Å
   Ta: 6 O at 1.91–2.01 Å
   Al: 6 O at 1.84–2.05 Å
   O: 0 to 2 Al at 1.84–2.05 Å, 0 to 2 Ta at 1.91–2.01 Å, 0 to 3 Nd at 2.37–3.06 Å, 1 to 4 Sr at 2.54–3.09 Å


Polymorphs of Sr3Os2N4 (±6 kJ/mol)

A) Pnna, 144.6 Å³ per formula unit, energy above the lowest 0.0 kJ/mol
   Sr: 5 N at 2.51–2.86 Å
   Sr: 6 N at 2.57–2.88 Å
   Os: 4 N at 2.00–2.04 Å, 2 Os at 2.56 Å
   Os: 4 N at 2.02–2.09 Å, 2 Os at 2.56 Å
   N: 2 Os at 2.00–2.02 Å, 4 Sr at 2.51–2.88 Å
   N: 2 Os at 2.04–2.09 Å, 4 Sr at 2.52–2.86 Å

B) C2/c, 141.6 Å³ per formula unit, energy above the lowest 111.4 kJ/mol
   Sr: 7 N at 2.58–3.42 Å
   Sr: 6 N at 2.60–2.75 Å
   Os: 4 N at 1.94–2.08 Å, 1 Os at 2.49 Å
   N: 2 Os at 2.08 Å, 5 Sr at 2.71–2.87 Å
   N: 2 Os at 1.94–2.05 Å, 5 Sr at 2.58–3.42 Å


Polymorphs of Sr3PN (±3 kJ/mol)

a) R3, 204.3 Å³ per formula unit, energy above the lowest 267.9 kJ/mol; a = 8.034 Å, c = 10.964 Å
   Sr (0.513, 0.474, 0.053): 1 N at 2.37 Å, 2 P at 2.93–3.07 Å
   P (0.333, 0.667, 0.178): 6 Sr at 2.93–3.07 Å
   N (0.333, 0.667, 0.495): 3 Sr at 2.37 Å

b) Pm-3m, 127.2 Å³ per formula unit, energy above the lowest 0.0 kJ/mol; a = 5.029 Å
   Sr (0.000, 0.500, 0.500): 2 N at 2.51 Å, 4 P at 3.56 Å
   P (0.000, 0.000, 0.000): 12 Sr at 3.56 Å
   N (0.500, 0.500, 0.500): 6 Sr at 2.51 Å


Polymorphs of Sr3Pa (±7 meV/atom)

1) Pm-3m, 178.0 Å³ per formula unit, energy above the lowest 2 meV/atom; a = 5.625 Å
   Sr (0.500, 0.000, 0.000): 4 Pa at 3.98 Å, 8 Sr at 3.98 Å
   Pa (0.500, 0.500, 0.500): 12 Sr at 3.98 Å
2) Fm-3m, 173.9 Å³ per formula unit, energy above the lowest 0 meV/atom; a = 8.861 Å
   Sr (0.250, 0.250, 0.750): 10 Sr at 3.84–4.43 Å, 4 Pa at 3.84 Å
   Sr (0.000, 0.000, 0.000): 8 Sr at 3.84 Å, 6 Pa at 4.43 Å
   Pa (0.000, 0.500, 0.000): 14 Sr at 3.84–4.43 Å


Polymorphs of Sr3RhF12 (±10 kJ/mol)

a) C2, 328.3 Å³ per formula unit, relative energy 251.2 kJ/mol; a = 7.955 Å, b = 13.203 Å, c = 6.251 Å, β = 90.5 °
   Sr: 8 F at 2.31–2.66 Å
   Rh: 8 F at 1.98 Å
   F: 2 Sr at 2.31–2.66 Å, 0 to 1 Rh at 1.98 Å
b) P1, 219.9 Å³ per formula unit, relative energy 0.0 kJ/mol; a = 4.488 Å, b = 7.311 Å, c = 7.678 Å, α = 114.9 °, β = 103.3 °, γ = 92.1 °
   Sr: 9 to 11 F at 2.38–3.17 Å
   Rh: 7 F at 1.85–1.94 Å
   F: 0 to 1 Rh at 1.85–1.94 Å, 1 to 4 Sr at 2.38–3.17 Å